# Crystal structures (calculated, ±0.03 eV per atom)

### Sb2BrF15
Space group P2_1/c (No. 14), 72 atoms in the conventional cell
Cell: a = 5.095 Å, b = 14.108 Å, c = 13.992 Å, β = 92.64 °
Sb ×4 at 0.3835 0.6434 0.6683; neighbours 6 F at 1.84–2.02 Å
Sb ×4 at 0.1169 0.8580 0.8296; neighbours 6 F at 1.84–2.02 Å
Br ×4 at 0.7514 0.6538 0.9985; neighbours 4 F at 1.68–1.75 Å
F ×4 at 0.9237 0.1633 0.9053; neighbours 1 Sb at 1.86 Å
F ×4 at 0.9818 0.5528 0.4092; neighbours 1 Sb at 1.84 Å
F ×4 at 0.2808 0.9384 0.7464; neighbours 1 Sb at 1.85 Å
F ×4 at 0.4246 0.6625 0.4028; neighbours 1 Sb at 1.85 Å
F ×4 at 0.6797 0.8488 0.2498; neighbours 1 Sb at 1.85 Å
F ×4 at 0.1291 0.4261 0.0766; neighbours 1 Br at 1.68 Å
F ×4 at 0.9722 0.7455 0.3994; neighbours 1 Sb at 1.92 Å
F ×4 at 0.1791 0.1493 0.2520; neighbours 1 Sb at 1.85 Å
F ×4 at 0.4817 0.4469 0.4103; neighbours 1 Sb at 1.84 Å
F ×4 at 0.4706 0.2459 0.9026; neighbours 1 Sb at 1.92 Å
F ×4 at 0.0478 0.6391 0.0646; neighbours 1 Br at 1.75 Å
F ×4 at 0.7811 0.0640 0.7477; neighbours 1 Sb at 1.85 Å
F ×4 at 0.6312 0.9263 0.5733; neighbours 1 Br at 1.68 Å
F ×4 at 0.2506 0.7513 0.7482; neighbours 2 Sb at 2.02 Å
F ×4 at 0.4548 0.8602 0.4325; neighbours 1 Br at 1.75 Å
Volume 251.2 Å³ per formula unit, formation energy -33.37 eV per formula unit

---

### Sb2BrF17
Space group P2_1/c (No. 14), 80 atoms in the conventional cell
Cell: a = 11.867 Å, b = 8.339 Å, c = 15.725 Å, β = 130.92 °
Sb ×4 at 0.4686 0.5226 0.1570; neighbours 6 F at 1.86–2.03 Å
Sb ×4 at 0.0839 0.5040 0.8587; neighbours 6 F at 1.86–2.04 Å
Br ×2 at 0.5000 0.5000 0.5000; neighbours 6 F at 1.67 Å
Br ×2 at 0.0000 0.5000 0.5000; neighbours 6 F at 1.67 Å
F ×4 at 0.5501 0.3321 0.1563; neighbours 1 Sb at 1.86 Å
F ×4 at 0.3445 0.4087 0.1685; neighbours 1 Sb at 1.86 Å
F ×4 at 0.3678 0.7123 0.1318; neighbours 1 Sb at 1.86 Å
F ×4 at 0.5712 0.6327 0.1229; neighbours 1 Sb at 1.86 Å
F ×4 at 0.8795 0.5190 0.7401; neighbours 1 Sb at 1.86 Å
F ×4 at 0.6154 0.5523 0.3117; neighbours 1 Sb at 1.86 Å
F ×4 at 0.1251 0.4364 0.7689; neighbours 1 Sb at 1.86 Å
F ×4 at 0.3089 0.4874 0.9887; neighbours 2 Sb at 2.03–2.04 Å
F ×4 at 0.0839 0.2915 0.8955; neighbours 1 Sb at 1.86 Å
F ×4 at 0.0723 0.5733 0.9649; neighbours 1 Sb at 1.86 Å
F ×4 at 0.1259 0.7137 0.8468; neighbours 1 Sb at 1.86 Å
F ×4 at 0.3789 0.6490 0.4552; neighbours 1 Br at 1.67 Å
F ×4 at 0.5663 0.5262 0.6309; neighbours 1 Br at 1.67 Å
F ×4 at 0.6262 0.6293 0.5249; neighbours 1 Br at 1.67 Å
F ×4 at 0.1037 0.5232 0.4639; neighbours 1 Br at 1.67 Å
F ×4 at 0.9007 0.6614 0.4243; neighbours 1 Br at 1.67 Å
F ×4 at 0.1188 0.6163 0.6123; neighbours 1 Br at 1.67 Å
Volume 293.9 Å³ per formula unit, formation energy -33.77 eV per formula unit

---

### SbBr5F6
Space group C2/c (No. 15), 48 atoms in the conventional cell
Cell: a = 12.343 Å, b = 9.028 Å, c = 11.174 Å, β = 104.07 °
Sb ×4 at 0.5000 0.8613 0.2500; neighbours 6 F at 1.87–1.89 Å
Br ×4 at 0.5000 0.5000 0.5000; neighbours 2 Br at 2.52 Å
Br ×8 at 0.4224 0.7294 0.5768; neighbours 2 Br at 2.28–2.52 Å
Br ×8 at 0.8063 0.1192 0.6803; neighbours 1 Br at 2.28 Å
F ×8 at 0.6096 0.0085 0.2555; neighbours 1 Sb at 1.89 Å
F ×8 at 0.6085 0.7156 0.2542; neighbours 1 Sb at 1.87 Å
F ×8 at 0.5319 0.8645 0.4239; neighbours 1 Sb at 1.89 Å
Volume 302.0 Å³ per formula unit, formation energy -15.71 eV per formula unit

---

### SbSeBr3F6
Space group P2_12_12_1 (No. 19), 44 atoms in the conventional cell
Cell: a = 8.108 Å, b = 9.298 Å, c = 12.642 Å
Sb ×4 at 0.3141 0.9612 0.6815; neighbours 6 F at 1.87–1.89 Å
Se ×4 at 0.8687 0.9693 0.4721; neighbours 3 Br at 2.28 Å
Br ×4 at 0.3640 0.4934 0.1280; neighbours 1 Se at 2.28 Å
Br ×4 at 0.3598 0.3192 0.4369; neighbours 1 Se at 2.28 Å
Br ×4 at 0.7090 0.1847 0.1028; neighbours 1 Se at 2.28 Å
F ×4 at 0.7629 0.6437 0.7787; neighbours 1 Sb at 1.88 Å
F ×4 at 0.5541 0.4492 0.6964; neighbours 1 Sb at 1.88 Å
F ×4 at 0.1794 0.9645 0.5599; neighbours 1 Sb at 1.89 Å
F ×4 at 0.8877 0.7238 0.3575; neighbours 1 Sb at 1.89 Å
F ×4 at 0.3617 0.1208 0.2580; neighbours 1 Sb at 1.88 Å
F ×4 at 0.4866 0.0454 0.6060; neighbours 1 Sb at 1.87 Å
Volume 238.3 Å³ per formula unit, formation energy -17.57 eV per formula unit

# Crystal structures (±3 kJ/mol per atom)

### Tm2Br2F
Space group P-1 (No. 2), 5 atoms in the conventional cell
Cell: a = 3.808 Å, b = 3.999 Å, c = 8.292 Å, α = 103.67 °, β = 103.10 °, γ = 90.00 °
Tm ×2 at 0.1046 0.6061 0.2061
Br ×2 at 0.3234 0.8229 0.6484
F ×1 at 0.5000 0.5000 0.0000
Volume 119.3 Å³ per formula unit, formation energy -1006 kJ/mol

---

### FeBr3
Space group R-3 (No. 148), 24 atoms in the conventional cell
Cell: a = 6.378 Å, c = 18.257 Å
Fe ×6 at 0.0000 0.0000 0.6664
Br ×18 at 0.6849 0.0191 0.5870
Volume 107.2 Å³ per formula unit, formation energy -253 kJ/mol